## Crystal structure (computed, machine-learned potential, ±5 kJ/mol per atom)

### Mg5NiN4
Space group P2_1/m (No. 11), 20 atoms in the conventional cell
Cell: a = 5.374 Å, b = 6.418 Å, c = 7.898 Å, β = 93.64 °
Mg ×4 at 0.7983 0.5067 0.3997
Mg ×4 at 0.7632 0.5123 0.0214
Mg ×2 at 0.2521 0.7500 0.2605
Ni ×2 at 0.4318 0.2500 0.2548
N ×4 at 0.5061 0.9884 0.2140
N ×2 at 0.0404 0.7500 0.4721
N ×2 at 0.0262 0.7500 0.0363
Volume 135.9 Å³ per formula unit, formation energy -468 kJ/mol